Crystal structures of TlH2PO4 (calculated, ±5 kJ/mol)

1) P-1, 103.9 Å³ per formula unit, energy above the lowest 0.0 kJ/mol
   Tl: 4 to 6 O at 2.63–3.13 Å
   P: 4 O at 1.50–1.58 Å
   H: 1 O at 1.00 Å
   O: 0 to 1 H at 1.00 Å, 1 P at 1.50–1.58 Å, 0 to 2 Tl at 2.63–3.13 Å

2) Pc, 102.7 Å³ per formula unit, energy above the lowest 1.9 kJ/mol
   Tl: 6 to 7 O at 2.67–3.09 Å
   P: 4 O at 1.51–1.58 Å
   H: 1 O at 1.01 Å
   O: 1 P at 1.51–1.58 Å, 1 to 2 Tl at 2.67–3.09 Å, 0 to 1 H at 1.01 Å

3) P2_1/c, 104.6 Å³ per formula unit, energy above the lowest 0.0 kJ/mol
   Tl: 5 to 6 O at 2.68–3.13 Å
   P: 4 O at 1.51–1.58 Å
   H: 1 O at 1.00 Å
   O: 1 P at 1.51–1.58 Å, 1 to 2 Tl at 2.68–3.13 Å, 0 to 1 H at 1.00 Å

4) P2_1, 102.7 Å³ per formula unit, energy above the lowest 1.9 kJ/mol
   Tl: 6 to 7 O at 2.68–3.12 Å
   P: 4 O at 1.51–1.58 Å
   H: 1 O at 1.01 Å
   O: 0 to 1 H at 1.01 Å, 1 P at 1.51–1.58 Å, 1 to 2 Tl at 2.68–3.12 Å

5) Pc, 104.7 Å³ per formula unit, energy above the lowest 1.2 kJ/mol
   Tl: 5 O at 2.72–2.94 Å
   P: 4 O at 1.51–1.58 Å
   H: 1 O at 1.00 Å
   O: 1 P at 1.51–1.58 Å, 1 to 2 Tl at 2.72–2.94 Å, 0 to 1 H at 1.00 Å

Crystal structures of TlHO (±7 meV/atom)

1) P1, 50.9 Å³ per formula unit, energy above the lowest 0 meV/atom; a = 3.605 Å, b = 4.888 Å, c = 23.220 Å, α = 92.7 °, β = 94.2 °, γ = 90.3 °
   Tl: 3 O at 2.36–2.66 Å
   H: 1 O at 0.97 Å
   O: 1 H at 0.97 Å, 2 to 4 Tl at 2.36–2.66 Å
2) C2, 50.9 Å³ per formula unit, energy above the lowest 15 meV/atom; a = 5.834 Å, b = 5.842 Å, c = 23.904 Å, β = 90.5 °
   Tl: 3 O at 2.41–2.57 Å
   H: 1 O at 0.96 Å
   O: 1 H at 0.96 Å, 3 Tl at 2.41–2.57 Å

Relaxed crystal structure (±0.03 eV per atom)

TlIn4S5Cl
Space group P2_1/m (No. 11), 22 atoms in the conventional cell
Cell: a = 8.885 Å, b = 3.899 Å, c = 14.979 Å, β = 93.80 °
Tl ×2 at 0.8864 0.7500 0.8442; neighbours 3 Cl at 3.19–3.26 Å, 5 S at 3.20–3.37 Å
In ×2 at 0.2643 0.7500 0.7079; neighbours 3 S at 2.52 Å, 1 In at 2.72 Å
In ×2 at 0.6341 0.7500 0.0635; neighbours 4 S at 2.53–2.56 Å, 2 Cl at 2.77 Å
In ×2 at 0.1582 0.7500 0.4465; neighbours 6 S at 2.59–2.65 Å
In ×2 at 0.5460 0.7500 0.6462; neighbours 5 S at 2.51–3.39 Å, 1 In at 2.72 Å
S ×2 at 0.0336 0.7500 0.6000; neighbours 4 In at 2.52–2.65 Å
S ×2 at 0.6651 0.7500 0.4991; neighbours 5 In at 2.51–3.39 Å
S ×2 at 0.5347 0.7500 0.8989; neighbours 3 In at 2.55–2.56 Å, 1 Tl at 3.28 Å
S ×2 at 0.2892 0.7500 0.2969; neighbours 3 In at 2.55–2.59 Å, 2 Tl at 3.20 Å
S ×2 at 0.8180 0.7500 0.1996; neighbours 3 In at 2.53 Å, 2 Tl at 3.37 Å
Cl ×2 at 0.1720 0.7500 0.9930; neighbours 2 In at 2.77 Å, 3 Tl at 3.19–3.26 Å
Volume 258.9 Å³ per formula unit, formation energy -8.78 eV per formula unit

Crystal structures of Ca2TlIn (±7 meV/atom)

A) P4/mmm, 112.0 Å³ per formula unit, energy above the lowest 2 meV/atom; a = 5.418 Å, c = 3.815 Å
   Ca (0.000, 0.500, 0.000): 4 In at 3.31 Å, 4 Tl at 3.31 Å, 6 Ca at 3.81–3.83 Å
   Tl (0.000, 0.000, 0.500): 8 Ca at 3.31 Å
   In (0.500, 0.500, 0.500): 8 Ca at 3.31 Å

B) P4/mmm, 111.8 Å³ per formula unit, energy above the lowest 0 meV/atom; a = 3.820 Å, c = 7.665 Å
   Ca (0.000, 0.000, 0.748): 4 Tl at 3.30 Å, 4 In at 3.32 Å, 6 Ca at 3.80–3.86 Å
   Tl (0.500, 0.500, 0.500): 8 Ca at 3.30 Å
   In (0.500, 0.500, 0.000): 8 Ca at 3.32 Å

C) Fm-3m, 111.9 Å³ per formula unit, energy above the lowest 3 meV/atom; a = 7.650 Å
   Ca (0.250, 0.250, 0.250): 4 In at 3.31 Å, 4 Tl at 3.31 Å, 6 Ca at 3.82 Å
   Tl (0.500, 0.000, 0.000): 8 Ca at 3.31 Å
   In (0.000, 0.000, 0.000): 8 Ca at 3.31 Å